Crystal structures (calculated, ±0.05 eV/atom)

### LiB6H6
Space group Fm-3 (No. 202), 104 atoms in the conventional cell
Cell: a = 9.806 Å
Li ×8 at 0.7500 0.7500 0.7500
B ×48 at 0.0000 0.0891 0.6467
H ×48 at 0.0000 0.1472 0.7534
Volume 117.9 Å³ per formula unit, formation energy -0.273 eV/atom

### Li2B7H7
Space group C2 (No. 5), 32 atoms in the conventional cell
Cell: a = 6.936 Å, b = 9.588 Å, c = 5.513 Å, β = 128.97 °
Li ×2 at 0.0000 0.9151 0.0000
Li ×2 at 0.5000 0.9967 0.0000
B ×4 at 0.6061 0.6045 0.7980
B ×4 at 0.6921 0.6494 0.5584
B ×4 at 0.5649 0.7678 0.6848
B ×2 at 0.0000 1.0000 0.5000
H ×2 at 0.0000 0.8752 0.5000
H ×4 at 0.8914 0.6473 0.6209
H ×4 at 0.6345 0.8625 0.8630
H ×4 at 0.7087 0.5761 0.0643
Volume 142.5 Å³ per formula unit, formation energy -0.180 eV/atom

### LiBH4
Space group Pnma (No. 62), 24 atoms in the conventional cell
Cell: a = 6.973 Å, b = 4.347 Å, c = 6.571 Å
Li ×4 at 0.1588 0.7500 0.1125
B ×4 at 0.3049 0.7500 0.4315
H ×8 at 0.2984 0.0248 0.9311
H ×4 at 0.9103 0.7500 0.9207
H ×4 at 0.4001 0.7500 0.2753
Volume 49.8 Å³ per formula unit, formation energy -0.367 eV/atom